## Lowest-energy products of mixtures of solids, 0 K (calculated)

8 VF5 + 10 Pu = 3 V + 10 PuF3 + 5 VF2   -8057 ± 80 kJ/mol
CeSe2 + ZnSe: no products of lower energy found
3 EuO + 2 Au = EuAu2 + Eu2O3   -70 ± 15 kJ/mol
CeS2 + TcS2: no products of lower energy found
AsBr3 + TbBr3: no products of lower energy found
RuCl3 + BeCl2: no products of lower energy found
CoCl2 + DyCl3: no products of lower energy found
Er2Te3 + Bi: no products of lower energy found
TlBr + PrBr3: no products of lower energy found
MoSe2 + Ni: no products of lower energy found